## Crystal structures (calculated, ±0.03 eV/atom)

### MgCuGe2O6
Space group P2_1/c (No. 14), 40 atoms in the conventional cell
Cell: a = 9.541 Å, b = 9.080 Å, c = 5.287 Å, β = 101.83 °
Mg ×4 at 0.7439 0.5077 0.4460; neighbours 6 O at 1.98–2.31 Å
Cu ×4 at 0.7449 0.3473 0.9554; neighbours 6 O at 1.97–2.40 Å
Ge ×4 at 0.5628 0.6577 0.8567; neighbours 4 O at 1.71–1.80 Å
Ge ×4 at 0.9653 0.6586 0.2612; neighbours 4 O at 1.70–1.77 Å
O ×4 at 0.8887 0.7136 0.5241; neighbours 2 Ge at 1.75–1.77 Å, 1 Mg at 2.31 Å
O ×4 at 0.6150 0.6820 0.1988; neighbours 2 Ge at 1.79 Å, 1 Mg at 2.25 Å
O ×4 at 0.8886 0.0111 0.7160; neighbours 1 Ge at 1.70 Å, 1 Mg at 2.03 Å, 1 Cu at 2.16 Å
O ×4 at 0.6475 0.9867 0.2446; neighbours 1 Ge at 1.71 Å, 1 Mg at 1.98 Å, 1 Cu at 1.99 Å
O ×4 at 0.3778 0.6446 0.7855; neighbours 1 Ge at 1.73 Å, 2 Cu at 1.98–2.40 Å, 1 Mg at 2.04 Å
O ×4 at 0.1523 0.6699 0.3314; neighbours 1 Ge at 1.75 Å, 2 Cu at 1.97–2.09 Å, 1 Mg at 2.12 Å
Volume 112.1 Å³ per formula unit, formation energy -1.985 eV/atom

---

### Sr2MnReO6
Space group Fm-3m (No. 225), 40 atoms in the conventional cell
Cell: a = 7.965 Å
Sr ×8 at 0.7500 0.7500 0.7500; neighbours 12 O at 2.82 Å
Mn ×4 at 0.0000 0.0000 0.0000; neighbours 6 O at 2.08 Å
Re ×4 at 0.5000 0.5000 0.5000; neighbours 6 O at 1.90 Å
O ×24 at 0.7389 0.5000 0.5000; neighbours 1 Re at 1.90 Å, 1 Mn at 2.08 Å, 4 Sr at 2.82 Å
Volume 126.3 Å³ per formula unit, formation energy -2.483 eV/atom

---

### MoW2Te6
Space group P-6m2 (No. 187), 9 atoms in the conventional cell
Cell: a = 3.509 Å, c = 30.728 Å
Te ×2 at 0.0000 0.0000 0.0588; neighbours 3 Mo at 2.71 Å
Te ×2 at 0.3333 0.6667 0.7136; neighbours 3 W at 2.71 Å
Te ×2 at 0.3333 0.6667 0.1687; neighbours 3 W at 2.72 Å
Mo ×1 at 0.3333 0.6667 0.0000; neighbours 6 Te at 2.71 Å, 6 Mo at 3.51 Å
W ×2 at 0.0000 0.0000 0.7724; neighbours 6 Te at 2.71 Å, 6 W at 3.51 Å
Volume 327.6 Å³ per formula unit, formation energy -0.174 eV/atom